# Lowest-energy products of mixtures of solids, 0 K (calculated, from a machine-learned potential)

MgI2 + TmI3: no products of lower energy found

TbN + AcN: no products of lower energy found

BeSe + EuSe: no products of lower energy found

BBr3 + PmBr3: no products of lower energy found

P2O5 + Dy2O3 ⟶ 2 DyPO4
Formation energies (kJ/mol): P2O5 -1522; Dy2O3 -1871; DyPO4 -1965.
ΔE = 2×(-1965) − 1×(-1522) − 1×(-1871) = -537 ± 19 kJ/mol

Li2S + Ni: no products of lower energy found


ReS2 + Ag: no products of lower energy found
TlCl3 + NdCl3: no products of lower energy found